Relaxed crystal structures (calculated, ±0.7 kcal/mol per atom)

Tb2WO6
Space group C2/c (No. 15), 72 atoms in the conventional cell
Cell: a = 16.237 Å, b = 11.035 Å, c = 5.363 Å, β = 107.49 °
Tb ×4 at 0.0000 0.1084 0.2500; neighbours 8 O at 2.22–2.75 Å
Tb ×4 at 0.0000 0.6329 0.2500; neighbours 8 O at 2.26–2.45 Å
Tb ×8 at 0.3286 0.6160 0.6150; neighbours 8 O at 2.19–2.63 Å
W ×8 at 0.1538 0.3536 0.4345; neighbours 6 O at 1.80–2.80 Å
O ×8 at 0.4083 0.4839 0.9210; neighbours 4 Tb at 2.19–2.37 Å
O ×8 at 0.2323 0.2928 0.7340; neighbours 2 W at 1.85–2.80 Å, 2 Tb at 2.39–2.43 Å
O ×8 at 0.0762 0.2367 0.5792; neighbours 1 W at 2.11 Å, 3 Tb at 2.26–2.31 Å
O ×8 at 0.0797 0.4656 0.4831; neighbours 1 W at 1.80 Å, 2 Tb at 2.38–2.45 Å
O ×8 at 0.8965 0.2794 0.3788; neighbours 1 W at 1.83 Å, 3 Tb at 2.39–2.75 Å
O ×8 at 0.7662 0.4501 0.1402; neighbours 1 W at 1.81 Å, 2 Tb at 2.42–2.52 Å
Volume 114.6 Å³ per formula unit, formation energy -679 kcal/mol

Tb2WO6
Space group P2/c (No. 13), 36 atoms in the conventional cell
Cell: a = 7.614 Å, b = 5.353 Å, c = 11.391 Å, β = 104.39 °
Tb ×2 at 0.0000 0.7362 0.2500; neighbours 8 O at 2.26–2.55 Å
Tb ×4 at 0.1983 0.1936 0.0775; neighbours 8 O at 2.24–3.10 Å
Tb ×2 at 0.5000 0.6842 0.2500; neighbours 8 O at 2.34–2.45 Å
W ×4 at 0.2811 0.2512 0.3884; neighbours 6 O at 1.84–2.08 Å
O ×4 at 0.0642 0.0326 0.3969; neighbours 1 W at 2.05 Å, 3 Tb at 2.26–2.39 Å
O ×4 at 0.1446 0.5127 0.4299; neighbours 1 W at 1.87 Å, 3 Tb at 2.26–3.10 Å
O ×4 at 0.2181 0.4647 0.2305; neighbours 1 W at 2.08 Å, 3 Tb at 2.24–2.41 Å
O ×4 at 0.2902 0.9899 0.2724; neighbours 1 W at 1.94 Å, 3 Tb at 2.34–2.55 Å
O ×4 at 0.3658 0.8517 0.0477; neighbours 1 W at 1.85 Å, 2 Tb at 2.30–2.45 Å
O ×4 at 0.5102 0.3606 0.3903; neighbours 1 W at 1.84 Å, 2 Tb at 2.34 Å
Volume 112.4 Å³ per formula unit, formation energy -681 kcal/mol

---

Crystal structures of Ba2TbWO6 (±7 meV/atom)

a) C2/m, 148.2 Å³ per formula unit, relative energy 0 meV/atom
   Ba: 12 O at 2.88–3.07 Å
   Tb: 6 O at 2.24 Å
   W: 6 O at 1.96 Å
   O: 1 W at 1.96 Å, 1 Tb at 2.24 Å, 4 Ba at 2.88–3.07 Å
   O: 1 W at 1.97 Å, 1 Tb at 2.24 Å, 4 Ba at 2.92–3.02 Å

b) Fm-3m, 148.3 Å³ per formula unit, relative energy 0 meV/atom
   Ba: 12 O at 2.97 Å
   Tb: 6 O at 2.24 Å
   W: 6 O at 1.96 Å
   O: 1 W at 1.96 Å, 1 Tb at 2.24 Å, 4 Ba at 2.97 Å

---

Crystal structures of Tb2W3O12 (±11 kJ/mol)

A) P2_1/c, 360.8 Å³ per formula unit, energy above the lowest 95.1 kJ/mol; a = 10.088 Å, b = 10.190 Å, c = 17.278 Å, β = 125.6 °
   Tb: 6 O at 2.25–2.28 Å
   W: 4 O at 1.77 Å
   O: 1 W at 1.77 Å, 1 Tb at 2.25–2.28 Å
B) Pba2, 285.6 Å³ per formula unit, energy above the lowest 62.6 kJ/mol; a = 10.337 Å, b = 10.378 Å, c = 10.650 Å
   Tb: 7 O at 2.24–2.43 Å
   W: 4 O at 1.76–1.81 Å
   O: 1 W at 1.76–1.81 Å, 1 to 2 Tb at 2.24–2.43 Å
C) C2/c, 229.1 Å³ per formula unit, energy above the lowest 0.0 kJ/mol; a = 7.603 Å, b = 11.304 Å, c = 11.296 Å, β = 109.3 °
   Tb: 8 O at 2.32–2.42 Å
   W: 4 to 5 O at 1.74–2.15 Å
   O: 1 to 2 W at 1.74–2.15 Å, 1 to 2 Tb at 2.32–2.42 Å

---

Crystal structures of KTbSnWO6 (±7 meV/atom)

a) F-43m, 141.8 Å³ per formula unit, energy above the lowest 125 meV/atom; a = 8.278 Å
   K: 12 O at 2.93 Å
   Tb: 6 O at 2.23 Å
   Sn: 12 O at 2.93 Å
   W: 6 O at 1.91 Å
   O: 1 W at 1.91 Å, 1 Tb at 2.23 Å, 2 K at 2.93 Å, 2 Sn at 2.93 Å
b) Cc, 147.1 Å³ per formula unit, energy above the lowest 0 meV/atom; a = 8.369 Å, b = 8.374 Å, c = 8.401 Å, β = 91.4 °
   K: 12 O at 2.78–3.26 Å
   Tb: 6 O at 2.19–2.38 Å
   Sn: 4 O at 2.15–2.90 Å
   W: 6 O at 1.81–2.10 Å
   O: 1 W at 1.81–2.10 Å, 1 Tb at 2.19–2.38 Å, 2 K at 2.78–3.26 Å, 0 to 1 Sn at 2.15–2.90 Å

---

Crystal structures of LiTbW2O8 (±1.9 kcal/mol)

1) P2/c, 143.9 Å³ per formula unit, relative energy 0.0 kcal/mol
   Li: 4 O at 2.06 Å
   Tb: 8 O at 2.22–2.82 Å
   W: 6 O at 1.77–2.25 Å
   O: 2 W at 1.96–2.08 Å, 1 Tb at 2.22 Å
   O: 1 W at 1.78 Å, 1 Tb at 2.26 Å
   O: 2 W at 1.86–2.25 Å, 1 Li at 2.07 Å, 1 Tb at 2.82 Å
   O: 1 W at 1.77 Å, 1 Li at 2.06 Å, 1 Tb at 2.41 Å

2) I-4, 145.7 Å³ per formula unit, relative energy 8.1 kcal/mol
   Li: 8 O at 2.37–2.41 Å
   Tb: 8 O at 2.35–2.38 Å
   W: 8 O at 1.79–2.81 Å
   W: 8 O at 1.79–2.79 Å
   O: 2 W at 1.79–2.79 Å, 1 Tb at 2.35 Å, 1 Li at 2.41 Å
   O: 2 W at 1.79–2.81 Å, 1 Li at 2.37 Å, 1 Tb at 2.38 Å

---

Crystal structures of Tb3Y (±7 meV/atom)

A) I4/mmm, 125.6 Å³ per formula unit, relative energy 0 meV/atom; a = 5.010 Å, c = 10.007 Å
   Tb (0.500, 0.000, 0.750): 4 Y at 3.54 Å, 8 Tb at 3.54 Å
   Tb (0.500, 0.500, 0.000): 8 Tb at 3.54 Å, 4 Y at 3.54 Å
   Y (0.500, 0.500, 0.500): 12 Tb at 3.54 Å
B) Pm-3m, 125.5 Å³ per formula unit, relative energy 1 meV/atom; a = 5.006 Å
   Tb (0.000, 0.500, 0.500): 8 Tb at 3.54 Å, 4 Y at 3.54 Å
   Y (0.000, 0.000, 0.000): 12 Tb at 3.54 Å

---

Crystal structures of Tb2Zn17 (±3 kcal/mol)

A) R-3m, 301.0 Å³ per formula unit, energy above the lowest 0.0 kcal/mol
   Tb: 19 Zn at 3.08–3.43 Å, 1 Tb at 4.31 Å
   Zn: 9 Zn at 2.53–2.85 Å, 3 Tb at 3.19–3.43 Å
   Zn: 10 Zn at 2.57–2.96 Å, 2 Tb at 3.15 Å
   Zn: 13 Zn at 2.61–2.96 Å, 1 Tb at 3.08 Å
   Zn: 10 Zn at 2.57–2.72 Å, 2 Tb at 3.39 Å
B) P6_3/mmc, 301.1 Å³ per formula unit, energy above the lowest 0.2 kcal/mol
   Tb: 20 Zn at 3.06–3.38 Å
   Tb: 18 Zn at 3.12–3.44 Å, 2 Tb at 4.36 Å
   Zn: 9 Zn at 2.53–2.85 Å, 3 Tb at 3.21–3.44 Å
   Zn: 13 Zn at 2.60–2.96 Å, 1 Tb at 3.06 Å
   Zn: 10 Zn at 2.59–2.72 Å, 2 Tb at 3.38 Å
   Zn: 10 Zn at 2.59–2.96 Å, 2 Tb at 3.12–3.17 Å

---

Relaxed crystal structures (±0.07 eV/atom)

Tb6Zn23
Space group Fm-3m (No. 225), 116 atoms in the conventional cell
Cell: a = 12.641 Å
Tb ×24 at 0.0000 0.0000 0.7060; neighbours 13 Zn at 3.08–3.72 Å, 4 Tb at 3.68 Å
Zn ×4 at 0.5000 0.5000 0.0000; neighbours 8 Zn at 2.68 Å, 6 Tb at 3.72 Å
Zn ×24 at 0.7500 0.2500 0.5000; neighbours 8 Zn at 2.58–2.76 Å, 4 Tb at 3.21 Å
Zn ×32 at 0.6225 0.1225 0.3775; neighbours 7 Zn at 2.68–2.76 Å, 3 Tb at 3.08 Å
Zn ×32 at 0.8282 0.3282 0.1718; neighbours 9 Zn at 2.58–2.80 Å, 3 Tb at 3.10 Å
Volume 505.0 Å³ per formula unit, formation energy -0.317 eV/atom

TbZr3
Space group P-6m2 (No. 187), 4 atoms in the conventional cell
Cell: a = 3.286 Å, c = 10.563 Å
Tb ×1 at 0.0000 0.0000 0.0000; neighbours 6 Tb at 3.29 Å, 6 Zr at 3.36 Å
Zr ×1 at 0.0000 0.0000 0.5000; neighbours 12 Zr at 3.14–3.29 Å
Zr ×2 at 0.6667 0.3333 0.2626; neighbours 9 Zr at 3.14–3.29 Å, 3 Tb at 3.36 Å
Volume 98.8 Å³ per formula unit, formation energy 0.059 eV/atom

TbZr
Space group P-6m2 (No. 187), 2 atoms in the conventional cell
Cell: a = 3.369 Å, c = 5.393 Å
Tb ×1 at 0.6667 0.3333 0.5000; neighbours 6 Zr at 3.32 Å, 6 Tb at 3.37 Å
Zr ×1 at 0.3333 0.6667 0.0000; neighbours 6 Tb at 3.32 Å, 6 Zr at 3.37 Å
Volume 53.0 Å³ per formula unit, formation energy 0.117 eV/atom

Tc
Space group P6_3/mmc (No. 194), 4 atoms in the conventional cell
Cell: a = 2.737 Å, c = 8.765 Å
Tc ×2 at 0.0000 0.0000 0.0000; neighbours 12 Tc at 2.70–2.74 Å
Tc ×2 at 0.3333 0.6667 0.2500; neighbours 12 Tc at 2.70–2.74 Å
Volume 14.2 Å³ per formula unit, formation energy 0.011 eV/atom

Th2TcZn
Space group Fm-3m (No. 225), 16 atoms in the conventional cell
Cell: a = 7.199 Å
Th ×8 at 0.7500 0.2500 0.7500; neighbours 4 Tc at 3.12 Å, 4 Zn at 3.12 Å, 18 Th at 3.60–5.09 Å
Zn ×4 at 0.5000 0.5000 0.0000; neighbours 8 Th at 3.12 Å
Tc ×4 at 0.0000 0.0000 0.5000; neighbours 8 Th at 3.12 Å
Volume 93.3 Å³ per formula unit, formation energy -0.093 eV/atom

TiTc
Space group Pm-3m (No. 221), 2 atoms in the conventional cell
Cell: a = 3.090 Å
Ti ×1 at 0.5000 0.5000 0.5000; neighbours 8 Tc at 2.68 Å, 6 Ti at 3.09 Å
Tc ×1 at 0.0000 0.0000 0.0000; neighbours 8 Ti at 2.68 Å, 6 Tc at 3.09 Å
Volume 29.5 Å³ per formula unit, formation energy -0.453 eV/atom

---

Crystal structures of Sr2TbZrO6 (±1.5 kcal/mol)

a) Fm-3m, 146.3 Å³ per formula unit, energy above the lowest 11.8 kcal/mol
   Sr: 12 O at 2.96 Å
   Tb: 6 O at 2.12 Å
   Zr: 6 O at 2.07 Å
   O: 1 Zr at 2.07 Å, 1 Tb at 2.12 Å, 4 Sr at 2.96 Å
b) Pn-3, 142.8 Å³ per formula unit, energy above the lowest 0.0 kcal/mol
   Sr: 12 O at 2.93 Å
   Sr: 12 O at 2.53–3.34 Å
   Tb: 6 O at 2.14 Å
   Zr: 6 O at 2.09 Å
   O: 1 Zr at 2.09 Å, 1 Tb at 2.14 Å, 4 Sr at 2.53–3.34 Å

---

Crystal structures of Tb2Zr2O7 (±7 kJ/mol)

a) P4_2/mmc, 144.4 Å³ per formula unit, relative energy 53.5 kJ/mol; a = 7.322 Å, c = 5.389 Å
   Tb (0.000, 0.748, 0.000): 8 O at 2.28–2.52 Å
   Zr (0.500, 0.224, 0.000): 6 O at 2.06–2.11 Å
   O (0.289, 0.711, 0.750): 2 Zr at 2.11 Å, 2 Tb at 2.52 Å
   O (0.500, 0.000, 0.231): 2 Zr at 2.06 Å, 2 Tb at 2.32 Å
   O (0.000, 0.000, 0.750): 4 Tb at 2.28 Å

b) P4_12_12, 165.5 Å³ per formula unit, relative energy 131.4 kJ/mol; a = 7.266 Å, c = 12.539 Å
   Tb (0.140, 0.624, 0.135): 7 O at 2.21–2.54 Å
   Zr (0.102, 0.873, 0.595): 5 O at 1.98–2.27 Å
   O (0.072, 0.909, 0.416): 2 Zr at 2.02–2.27 Å, 2 Tb at 2.33–2.44 Å
   O (0.083, 0.323, 0.074): 1 Zr at 1.98 Å, 3 Tb at 2.35–2.54 Å
   O (0.153, 0.638, 0.954): 1 Zr at 2.00 Å, 2 Tb at 2.21–2.27 Å
   O (0.148, 0.852, 0.750): 2 Zr at 1.98 Å

c) Fd-3m, 144.1 Å³ per formula unit, relative energy 0.0 kJ/mol; a = 10.486 Å; origin choice 2
   Tb (0.000, 0.000, 0.500): 8 O at 2.27–2.50 Å
   Zr (0.750, 0.750, 0.000): 6 O at 2.08 Å
   O (0.875, 0.875, 0.375): 4 Tb at 2.27 Å
   O (0.161, 0.875, 0.375): 2 Zr at 2.08 Å, 2 Tb at 2.50 Å